Crystal structures (calculated, machine-learned potential, ±0.03 eV/atom)

K2BeCl4
Space group Pnma (No. 62), 28 atoms in the conventional cell
Cell: a = 8.678 Å, b = 6.735 Å, c = 11.845 Å
K ×4; neighbours 9 Cl at 3.06–3.53 Å
K ×4; neighbours 10 Cl at 3.16–3.82 Å
Be ×4; neighbours 4 Cl at 2.01–2.03 Å
Cl ×8; neighbours 1 Be at 2.01 Å, 5 K at 3.14–3.82 Å
Cl ×4; neighbours 1 Be at 2.01 Å, 4 K at 3.14–3.53 Å
Cl ×4; neighbours 1 Be at 2.03 Å, 5 K at 3.06–3.49 Å
Volume 173.1 Å³ per formula unit, formation energy -2.100 eV/atom

---

K2BeZr6Cl15
Space group Cccm (No. 66), 96 atoms in the conventional cell
Cell: a = 11.311 Å, b = 16.038 Å, c = 14.030 Å
K ×4; neighbours 10 Cl at 3.41–3.51 Å
K ×4; neighbours 8 Cl at 3.33–3.43 Å
Zr ×8; neighbours 5 Cl at 2.54–2.59 Å
Zr ×16; neighbours 5 Cl at 2.55–2.61 Å
Be ×4
Cl ×8; neighbours 2 Zr at 2.61 Å
Cl ×8; neighbours 2 Zr at 2.55 Å, 1 K at 3.43 Å
Cl ×16; neighbours 2 Zr at 2.54–2.56 Å, 1 K at 3.41 Å
Cl ×8; neighbours 2 Zr at 2.57 Å, 1 K at 3.33 Å
Cl ×16; neighbours 2 Zr at 2.56–2.58 Å, 2 K at 3.41 Å
Cl ×4; neighbours 2 Zr at 2.59 Å, 2 K at 3.51 Å
Volume 636.3 Å³ per formula unit, formation energy -1.956 eV/atom

---

K3BeZr6Cl15
Space group C2/c (No. 15), 100 atoms in the conventional cell
Cell: a = 16.241 Å, b = 11.310 Å, c = 13.959 Å, β = 92.72 °
K ×4; neighbours 10 Cl at 3.26–3.64 Å
K ×8; neighbours 8 Cl at 3.09–3.55 Å
Zr ×8; neighbours 5 Cl at 2.55–2.69 Å
Zr ×8; neighbours 5 Cl at 2.55–2.65 Å
Zr ×8; neighbours 5 Cl at 2.57–2.66 Å
Be ×4
Cl ×8; neighbours 2 Zr at 2.55–2.60 Å, 2 K at 3.19–3.61 Å
Cl ×8; neighbours 2 Zr at 2.66–2.69 Å, 1 K at 3.09 Å
Cl ×8; neighbours 2 Zr at 2.58–2.60 Å, 2 K at 3.28–3.47 Å
Cl ×8; neighbours 2 Zr at 2.55–2.57 Å, 1 K at 3.46 Å
Cl ×8; neighbours 2 Zr at 2.57 Å, 1 K at 3.18 Å
Cl ×8; neighbours 2 Zr at 2.55–2.60 Å, 2 K at 3.26–3.29 Å
Cl ×8; neighbours 2 Zr at 2.56–2.60 Å, 2 K at 3.55–3.64 Å
Cl ×4; neighbours 2 Zr at 2.65 Å, 4 K at 3.40–3.56 Å
Volume 640.3 Å³ per formula unit, formation energy -1.975 eV/atom

---

Li4Be3P3ClO12
Space group P-43n (No. 218), 46 atoms in the conventional cell
Cell: a = 7.976 Å
Li ×8; neighbours 3 O at 1.96 Å, 1 Cl at 2.41 Å
Be ×6; neighbours 4 O at 1.62 Å
P ×6; neighbours 4 O at 1.53 Å
Cl ×2; neighbours 4 Li at 2.41 Å
O ×24; neighbours 1 P at 1.53 Å, 1 Be at 1.62 Å, 1 Li at 1.96 Å
Volume 253.7 Å³ per formula unit, formation energy -2.816 eV/atom
Same arrangement of atoms: Na4Ga3Si3IO12, Na4Al3Si3ClO12, Li4Al3Ge3ClO12, Li4Ga3Si3ClO12

---

Na8Be3Si9Cl2O24
Space group P1 (No. 1), 46 atoms in the conventional cell
Cell: a = 7.486 Å, b = 7.497 Å, c = 12.157 Å, α = 90.18 °, β = 90.38 °, γ = 109.82 °
Na ×1; neighbours 3 O at 2.27–2.41 Å, 1 Cl at 2.75 Å
Na ×1; neighbours 3 O at 2.27–2.43 Å, 1 Cl at 2.74 Å
Na ×1; neighbours 3 O at 2.27–2.45 Å, 1 Cl at 2.65 Å
Na ×1; neighbours 5 O at 2.28–3.03 Å, 1 Cl at 2.63 Å
Na ×1; neighbours 3 O at 2.27–2.70 Å, 1 Cl at 2.66 Å
Na ×1; neighbours 3 O at 2.31–2.49 Å, 1 Cl at 2.73 Å
Na ×1; neighbours 4 O at 2.26–3.01 Å, 1 Cl at 2.76 Å
Na ×1; neighbours 3 O at 2.24–2.75 Å, 1 Cl at 2.66 Å
Be ×1; neighbours 4 O at 1.62 Å
Be ×1; neighbours 4 O at 1.61–1.64 Å
Be ×1; neighbours 4 O at 1.62–1.64 Å
Si ×1; neighbours 4 O at 1.57–1.64 Å
Si ×1; neighbours 4 O at 1.58–1.65 Å
Si ×1; neighbours 4 O at 1.57–1.64 Å
Si ×1; neighbours 4 O at 1.60 Å
Si ×1; neighbours 4 O at 1.57–1.63 Å
Si ×1; neighbours 4 O at 1.57–1.64 Å
Si ×1; neighbours 4 O at 1.58–1.66 Å
Si ×1; neighbours 4 O at 1.58–1.66 Å
Si ×1; neighbours 4 O at 1.58–1.66 Å
Cl ×1; neighbours 4 Na at 2.63–2.74 Å
Cl ×1; neighbours 4 Na at 2.66–2.76 Å
O ×1; neighbours 1 Si at 1.60 Å, 1 Be at 1.64 Å, 2 Na at 2.32–2.66 Å
O ×1; neighbours 2 Si at 1.62–1.65 Å, 1 Na at 2.42 Å
O ×1; neighbours 2 Si at 1.63–1.65 Å, 1 Na at 2.43 Å
O ×1; neighbours 1 Si at 1.57 Å, 1 Be at 1.63 Å, 1 Na at 2.32 Å
O ×1; neighbours 2 Si at 1.61–1.66 Å, 1 Na at 2.37 Å
O ×1; neighbours 1 Si at 1.58 Å, 1 Be at 1.62 Å, 2 Na at 2.27–3.01 Å
O ×1; neighbours 2 Si at 1.62 Å, 1 Na at 2.49 Å
O ×1; neighbours 2 Si at 1.60–1.63 Å
O ×1; neighbours 2 Si at 1.62–1.65 Å, 1 Na at 2.47 Å
O ×1; neighbours 1 Si at 1.58 Å, 1 Be at 1.63 Å, 1 Na at 2.24 Å
O ×1; neighbours 1 Si at 1.57 Å, 1 Be at 1.61 Å, 1 Na at 2.32 Å
O ×1; neighbours 2 Si at 1.62–1.64 Å, 1 Na at 2.70 Å
O ×1; neighbours 2 Si at 1.63–1.66 Å, 1 Na at 2.34 Å
O ×1; neighbours 2 Si at 1.61–1.66 Å, 1 Na at 2.45 Å
O ×1; neighbours 2 Si at 1.63 Å, 1 Na at 2.75 Å
O ×1; neighbours 1 Si at 1.58 Å, 1 Be at 1.63 Å, 2 Na at 2.27–2.76 Å
O ×1; neighbours 1 Si at 1.58 Å, 1 Be at 1.63 Å, 1 Na at 2.28 Å
O ×1; neighbours 1 Si at 1.57 Å, 1 Be at 1.64 Å, 1 Na at 2.36 Å
O ×1; neighbours 2 Si at 1.63–1.66 Å, 2 Na at 2.41–3.03 Å
O ×1; neighbours 1 Si at 1.58 Å, 1 Be at 1.62 Å, 1 Na at 2.31 Å
O ×1; neighbours 2 Si at 1.63–1.66 Å, 1 Na at 2.36 Å
O ×1; neighbours 1 Si at 1.58 Å, 1 Be at 1.62 Å, 1 Na at 2.27 Å
O ×1; neighbours 1 Si at 1.58 Å, 1 Be at 1.63 Å, 1 Na at 2.26 Å
O ×1; neighbours 1 Si at 1.57 Å, 1 Be at 1.63 Å, 1 Na at 2.27 Å
Volume 641.9 Å³ per formula unit, formation energy -2.872 eV/atom

---

Rb3BeZr6Cl15
Space group C2/c (No. 15), 100 atoms in the conventional cell
Cell: a = 16.363 Å, b = 11.470 Å, c = 13.989 Å, β = 93.21 °
Rb ×4; neighbours 10 Cl at 3.34–3.64 Å
Rb ×8; neighbours 10 Cl at 3.21–4.13 Å
Zr ×8; neighbours 5 Cl at 2.56–2.69 Å
Zr ×8; neighbours 5 Cl at 2.55–2.69 Å
Zr ×8; neighbours 5 Cl at 2.57–2.67 Å
Be ×4
Cl ×8; neighbours 2 Zr at 2.56–2.59 Å, 3 Rb at 3.31–4.13 Å
Cl ×8; neighbours 2 Zr at 2.67–2.69 Å, 1 Rb at 3.21 Å
Cl ×8; neighbours 2 Zr at 2.58–2.60 Å, 2 Rb at 3.37–3.49 Å
Cl ×8; neighbours 2 Zr at 2.56–2.57 Å, 1 Rb at 3.45 Å
Cl ×8; neighbours 2 Zr at 2.56 Å, 1 Rb at 3.25 Å
Cl ×8; neighbours 2 Zr at 2.55–2.58 Å, 2 Rb at 3.34 Å
Cl ×8; neighbours 2 Zr at 2.57–2.60 Å, 3 Rb at 3.58–4.12 Å
Cl ×4; neighbours 2 Zr at 2.69 Å, 4 Rb at 3.45–3.55 Å
Volume 655.4 Å³ per formula unit, formation energy -1.994 eV/atom

---

Be2ReCl
Space group Cm (No. 8), 8 atoms in the conventional cell
Cell: a = 5.759 Å, b = 3.324 Å, c = 6.271 Å, β = 107.77 °
Be ×2; neighbours 3 Be at 1.98 Å, 3 Re at 2.21 Å
Be ×2; neighbours 3 Be at 1.98 Å, 1 Cl at 2.02 Å
Re ×2; neighbours 3 Be at 2.21 Å, 1 Cl at 2.38 Å
Cl ×2; neighbours 1 Be at 2.02 Å, 1 Re at 2.38 Å
Volume 57.2 Å³ per formula unit, formation energy 0.211 eV/atom

---

Be2Te7Cl6
Space group Pnnm (No. 58), 30 atoms in the conventional cell
Cell: a = 5.368 Å, b = 9.657 Å, c = 16.542 Å
Be ×4; neighbours 4 Cl at 1.98–2.05 Å
Te ×4; neighbours 2 Te at 2.77 Å
Te ×8; neighbours 3 Te at 2.77–2.99 Å
Te ×2; neighbours 4 Te at 2.99 Å
Cl ×8; neighbours 1 Be at 1.98 Å
Cl ×4; neighbours 2 Be at 2.05 Å
Volume 428.7 Å³ per formula unit, formation energy -0.806 eV/atom